Crystal structures (computed, machine-learned potential, ±5 kJ/mol per atom)

### Cu3Ga3Te4Se2
Space group C2 (No. 5), 48 atoms in the conventional cell
Cell: a = 35.240 Å, b = 5.893 Å, c = 5.862 Å, β = 99.21 °
Ga ×4 at 0.9613 0.1193 0.7118; neighbours 2 Se at 2.44 Å, 2 Te at 2.59 Å
Ga ×4 at 0.6245 0.1188 0.3648; neighbours 1 Se at 2.45 Å, 3 Te at 2.60 Å
Ga ×4 at 0.7933 0.6134 0.0325; neighbours 1 Se at 2.44 Å, 3 Te at 2.60–2.62 Å
Cu ×4 at 0.9641 0.6211 0.2154; neighbours 2 Se at 2.45 Å, 2 Te at 2.57 Å
Cu ×4 at 0.6254 0.6375 0.8848; neighbours 1 Se at 2.42 Å, 3 Te at 2.56 Å
Cu ×4 at 0.7944 0.1424 0.5620; neighbours 1 Se at 2.41 Å, 3 Te at 2.56–2.58 Å
Te ×4 at 0.6663 0.3805 0.6647; neighbours 2 Cu at 2.57 Å, 2 Ga at 2.61 Å
Te ×4 at 0.9188 0.8710 0.9346; neighbours 2 Cu at 2.56 Å, 2 Ga at 2.59 Å
Te ×4 at 0.5811 0.8744 0.5867; neighbours 2 Cu at 2.56 Å, 2 Ga at 2.59 Å
Te ×4 at 0.7499 0.3743 0.2600; neighbours 2 Cu at 2.56 Å, 2 Ga at 2.60 Å
Se ×2 at 0.0000 0.8774 0.5000; neighbours 2 Ga at 2.44 Å, 2 Cu at 2.45 Å
Se ×4 at 0.6650 0.8769 0.1633; neighbours 2 Cu at 2.41 Å, 2 Ga at 2.44 Å
Se ×2 at 0.0000 0.3630 0.0000; neighbours 2 Cu at 2.45 Å, 2 Ga at 2.46 Å
Volume 300.4 Å³ per formula unit, formation energy -535 kJ/mol

### Mg2Cd
Space group P-62m (No. 189), 6 atoms in the conventional cell
Cell: a = 5.441 Å, c = 5.008 Å
Mg ×3 at 0.3409 0.3409 0.5000; neighbours 4 Cd at 3.08 Å, 8 Mg at 3.11–3.21 Å
Mg ×1 at 0.0000 0.0000 0.0000; neighbours 6 Mg at 3.12 Å, 6 Cd at 3.14 Å
Cd ×2 at 0.6667 0.3333 0.0000; neighbours 9 Mg at 3.08–3.14 Å, 3 Cd at 3.14 Å
Volume 64.2 Å³ per formula unit, formation energy -13 kJ/mol
Same arrangement of atoms: Mg2Sn, LiMg2

### NaSnCPO7
Space group P-1 (No. 2), 22 atoms in the conventional cell
Cell: a = 4.873 Å, b = 6.378 Å, c = 9.106 Å, α = 88.75 °, β = 88.18 °, γ = 86.10 °
Na ×2 at 0.5308 0.2484 0.1211; neighbours 5 O at 2.36–2.68 Å
Sn ×2 at 0.7390 0.7453 0.3378; neighbours 6 O at 1.99–2.09 Å
P ×2 at 0.7865 0.2414 0.4270; neighbours 4 O at 1.52 Å
C ×2 at 0.9165 0.7322 0.0775; neighbours 3 O at 1.23–1.34 Å
O ×2 at 0.9999 0.2649 0.0511; neighbours 1 C at 1.23 Å, 2 Na at 2.36–2.68 Å
O ×2 at 0.6494 0.7645 0.1153; neighbours 1 C at 1.34 Å, 1 Sn at 2.09 Å, 1 Na at 2.36 Å
O ×2 at 0.0691 0.6980 0.1927; neighbours 1 C at 1.31 Å, 1 Sn at 2.06 Å
O ×2 at 0.6624 0.4356 0.3448; neighbours 1 P at 1.53 Å, 1 Sn at 2.03 Å, 1 Na at 2.51 Å
O ×2 at 0.7710 0.0619 0.3199; neighbours 1 P at 1.53 Å, 1 Sn at 2.04 Å, 1 Na at 2.43 Å
O ×2 at 0.3674 0.8071 0.4292; neighbours 1 P at 1.52 Å, 1 Sn at 1.99 Å
O ×2 at 0.0853 0.2728 0.4650; neighbours 1 P at 1.53 Å, 1 Sn at 2.01 Å
Volume 141.1 Å³ per formula unit, formation energy -2207 kJ/mol

### Li2MnSi3O8
Space group P2_1 (No. 4), 28 atoms in the conventional cell
Cell: a = 6.391 Å, b = 8.229 Å, c = 6.848 Å, β = 109.16 °
Li ×2 at 0.3016 0.6825 0.7370; neighbours 5 O at 1.92–2.47 Å
Li ×2 at 0.1035 0.1762 0.0728; neighbours 4 O at 1.95–2.33 Å
Mn ×2 at 0.5229 0.0145 0.8632; neighbours 5 O at 2.03–2.56 Å
Si ×2 at 0.9194 0.4715 0.5504; neighbours 4 O at 1.57–1.64 Å
Si ×2 at 0.7237 0.8166 0.5508; neighbours 4 O at 1.58–1.64 Å
Si ×2 at 0.6959 0.3439 0.8326; neighbours 4 O at 1.60–1.67 Å
O ×2 at 0.5028 0.2619 0.6303; neighbours 2 Si at 1.63–1.67 Å, 1 Mn at 2.56 Å
O ×2 at 0.8242 0.9639 0.4474; neighbours 2 Si at 1.63 Å, 1 Li at 2.19 Å
O ×2 at 0.8948 0.6643 0.5871; neighbours 2 Si at 1.62 Å, 2 Li at 2.33–2.47 Å
O ×2 at 0.2571 0.9054 0.6513; neighbours 1 Si at 1.57 Å, 1 Li at 1.92 Å, 1 Mn at 2.04 Å
O ×2 at 0.9131 0.3787 0.7596; neighbours 2 Si at 1.64 Å
O ×2 at 0.7145 0.8546 0.7737; neighbours 1 Si at 1.58 Å, 1 Li at 1.95 Å, 1 Mn at 2.03 Å
O ×2 at 0.6173 0.5134 0.9008; neighbours 1 Si at 1.60 Å, 1 Mn at 2.09 Å, 2 Li at 2.19–2.40 Å
O ×2 at 0.7570 0.1976 0.9970; neighbours 1 Si at 1.61 Å, 2 Li at 1.98–2.11 Å, 1 Mn at 2.11 Å
Volume 170.1 Å³ per formula unit, formation energy -3828 kJ/mol

### HfSi2
Space group Cmcm (No. 63), 12 atoms in the conventional cell
Cell: a = 3.655 Å, b = 14.540 Å, c = 3.633 Å
Hf ×4 at 0.0000 0.8945 0.2500; neighbours 10 Si at 2.68–2.95 Å, 6 Hf at 3.56–3.66 Å
Si ×4 at 0.5000 0.7505 0.2500; neighbours 4 Si at 2.58 Å, 4 Hf at 2.78 Å
Si ×4 at 0.5000 0.9460 0.7500; neighbours 2 Si at 2.40 Å, 6 Hf at 2.68–2.95 Å
Volume 48.3 Å³ per formula unit, formation energy -171 kJ/mol

### Na2SeO3
Space group P2_1/c (No. 14), 24 atoms in the conventional cell
Cell: a = 4.840 Å, b = 9.924 Å, c = 6.792 Å, β = 91.06 °
Na ×4 at 0.2601 0.5866 0.8508; neighbours 6 O at 2.34–2.61 Å
Na ×4 at 0.7568 0.7538 0.0903; neighbours 6 O at 2.33–2.65 Å
Se ×4 at 0.7766 0.0843 0.1860; neighbours 3 O at 1.69 Å
O ×4 at 0.1224 0.4004 0.6619; neighbours 1 Se at 1.69 Å, 3 Na at 2.33 Å
O ×4 at 0.7185 0.2901 0.8511; neighbours 1 Se at 1.70 Å, 4 Na at 2.37–2.60 Å
O ×4 at 0.7522 0.5567 0.8281; neighbours 1 Se at 1.71 Å, 5 Na at 2.41–2.65 Å
Volume 81.5 Å³ per formula unit, formation energy -969 kJ/mol